Relaxed crystal structures (calculated, from a machine-learned potential, ±6 kJ/mol per atom)

Cr2Te3
Space group P-31c (No. 163), 20 atoms in the conventional cell
Cell: a = 6.801 Å, c = 12.129 Å
Cr ×2 at 0.3333 0.6667 0.2500
Cr ×2 at 0.0000 0.0000 0.0000
Cr ×4 at 0.3333 0.6667 0.9950
Te ×12 at 0.3304 0.9987 0.3754
Volume 121.5 Å³ per formula unit, formation energy -171 kJ/mol

TbNp3
Space group I4/mmm (No. 139), 8 atoms in the conventional cell
Cell: a = 4.646 Å, c = 9.333 Å
Tb ×2 at 0.5000 0.5000 0.5000
Np ×4 at 0.0000 0.5000 0.2500
Np ×2 at 0.5000 0.5000 0.0000
Volume 100.7 Å³ per formula unit, formation energy 124 kJ/mol
Same arrangement of atoms: Pm3Pa

CuGa2Se3O10
Space group Pmna (No. 53), 64 atoms in the conventional cell
Cell: a = 6.543 Å, b = 9.649 Å, c = 13.014 Å
Ga ×4 at 0.2500 0.7225 0.7500
Ga ×4 at 0.0000 0.5030 0.6249
Cu ×4 at 0.2500 0.1682 0.7500
Se ×4 at 0.0000 0.9488 0.8800
Se ×4 at 0.0000 0.4194 0.8697
Se ×4 at 0.0000 0.1940 0.5300
O ×4 at 0.0000 0.6637 0.7044
O ×8 at 0.2016 0.8431 0.8607
O ×4 at 0.0000 0.0454 0.7703
O ×4 at 0.0000 0.3631 0.7435
O ×8 at 0.1978 0.5326 0.8691
O ×8 at 0.2081 0.1766 0.6051
O ×4 at 0.0000 0.3741 0.5145
Volume 205.4 Å³ per formula unit, formation energy -2050 kJ/mol

Relaxed crystal structures (±1.2 kcal/mol per atom)

### LiWP4O12
Space group P2_1/c (No. 14), 72 atoms in the conventional cell
Cell: a = 7.336 Å, b = 12.728 Å, c = 11.392 Å, β = 127.82 °
Li ×4 at 0.0481 0.2303 0.5783; neighbours 4 O at 1.90–2.45 Å
P ×4 at 0.5954 0.3760 0.7138; neighbours 4 O at 1.48–1.59 Å
P ×4 at 0.4984 0.5938 0.6861; neighbours 4 O at 1.46–1.61 Å
P ×4 at 0.8817 0.1159 0.7927; neighbours 4 O at 1.46–1.61 Å
P ×4 at 0.9261 0.9109 0.7093; neighbours 4 O at 1.50–1.58 Å
W ×4 at 0.5112 0.8054 0.5427; neighbours 6 O at 2.08–2.21 Å
O ×4 at 0.3646 0.6663 0.5538; neighbours 1 P at 1.51 Å, 1 W at 2.12 Å
O ×4 at 0.7152 0.9358 0.5550; neighbours 1 P at 1.50 Å, 1 W at 2.18 Å
O ×4 at 0.8177 0.1604 0.6495; neighbours 1 P at 1.50 Å, 1 W at 2.08 Å, 1 Li at 2.45 Å
O ×4 at 0.4869 0.2834 0.6142; neighbours 1 P at 1.48 Å, 1 W at 2.12 Å
O ×4 at 0.4845 0.4798 0.6197; neighbours 2 P at 1.58–1.61 Å
O ×4 at 0.9832 0.6794 0.5721; neighbours 1 P at 1.46 Å, 1 Li at 1.96 Å
O ×4 at 0.4113 0.8787 0.6587; neighbours 1 P at 1.48 Å, 1 W at 2.08 Å
O ×4 at 0.8608 0.3857 0.7854; neighbours 2 P at 1.56–1.59 Å
O ×4 at 0.1400 0.3179 0.7417; neighbours 1 P at 1.51 Å, 1 Li at 1.90 Å, 1 W at 2.21 Å
O ×4 at 0.9862 0.5068 0.6805; neighbours 2 P at 1.58–1.61 Å
O ×4 at 0.6501 0.0731 0.7581; neighbours 2 P at 1.58 Å
O ×4 at 0.2619 0.1195 0.6907; neighbours 1 P at 1.46 Å, 1 Li at 1.90 Å
Volume 210.1 Å³ per formula unit, formation energy -927 kcal/mol

### RbMoIO6
Space group Pna2_1 (No. 33), 36 atoms in the conventional cell
Cell: a = 7.681 Å, b = 10.164 Å, c = 7.355 Å
Rb ×4 at 0.0226 0.6162 0.8566; neighbours 11 O at 2.89–3.71 Å
Mo ×4 at 0.5067 0.5312 0.0964; neighbours 6 O at 1.72–2.28 Å
I ×4 at 0.2803 0.7405 0.4336; neighbours 3 O at 1.81–1.83 Å
O ×4 at 0.2779 0.3932 0.0463; neighbours 1 I at 1.82 Å, 1 Mo at 2.28 Å, 2 Rb at 3.25–3.31 Å
O ×4 at 0.3676 0.6617 0.6375; neighbours 1 I at 1.83 Å, 1 Mo at 2.21 Å, 2 Rb at 3.02–3.14 Å
O ×4 at 0.1293 0.1556 0.5281; neighbours 1 Mo at 1.72 Å, 2 Rb at 2.89–2.98 Å
O ×4 at 0.7044 0.6074 0.1268; neighbours 1 Mo at 1.72 Å, 3 Rb at 3.15–3.71 Å
O ×4 at 0.4357 0.5226 0.3382; neighbours 2 Mo at 1.86–2.03 Å
O ×4 at 0.5741 0.8460 0.4291; neighbours 1 I at 1.81 Å, 2 Rb at 2.89–3.19 Å
Volume 143.6 Å³ per formula unit, formation energy -307 kcal/mol

### TaSn3
Space group C2/m (No. 12), 16 atoms in the conventional cell
Cell: a = 7.060 Å, b = 9.331 Å, c = 5.857 Å, β = 110.02 °
Ta ×4 at 0.7933 0.0000 0.8715; neighbours 1 Ta at 2.79 Å, 9 Sn at 2.85–3.17 Å
Sn ×4 at 0.3520 0.0000 0.6736; neighbours 3 Ta at 2.93–3.17 Å, 5 Sn at 2.98–3.38 Å
Sn ×8 at 0.4271 0.7157 0.2375; neighbours 3 Ta at 2.85–3.04 Å, 5 Sn at 2.89–3.28 Å
Volume 90.6 Å³ per formula unit, formation energy 5 kcal/mol

### LaRu4B4
Space group P4_2/n (No. 86), 18 atoms in the conventional cell, origin choice 2
Cell: a = 7.515 Å, c = 4.003 Å
La ×2 at 0.2500 0.2500 0.2500; neighbours 12 B at 2.95–3.50 Å, 12 Ru at 3.16–3.72 Å, 2 La at 4.00 Å
B ×8 at 0.5391 0.4160 0.8590; neighbours 1 B at 1.79 Å, 5 Ru at 2.12–2.69 Å, 3 La at 2.95–3.50 Å
Ru ×8 at 0.8583 0.1076 0.3594; neighbours 5 B at 2.12–2.69 Å, 6 Ru at 2.69–2.90 Å, 3 La at 3.16–3.72 Å
Volume 113.0 Å³ per formula unit, formation energy -92 kcal/mol

### Li3Gd3Te2O12
Space group Ia-3d (No. 230), 160 atoms in the conventional cell
Cell: a = 12.329 Å
Li ×24 at 0.3750 0.0000 0.2500; neighbours 4 O at 1.89 Å
Gd ×24 at 0.6250 0.5000 0.7500; neighbours 8 O at 2.37–2.48 Å
Te ×16 at 0.5000 0.5000 0.5000; neighbours 6 O at 1.92 Å
O ×96 at 0.1055 0.1980 0.2770; neighbours 1 Li at 1.89 Å, 1 Te at 1.92 Å, 2 Gd at 2.37–2.48 Å
Volume 234.2 Å³ per formula unit, formation energy -1208 kcal/mol

### Li2Fe3F8
Space group P-1 (No. 2), 13 atoms in the conventional cell
Cell: a = 5.043 Å, b = 6.233 Å, c = 6.236 Å, α = 119.79 °, β = 110.89 °, γ = 90.02 °
Li ×2 at 0.3437 0.0751 0.1489; neighbours 4 F at 1.86–1.98 Å
Fe ×1 at 0.0000 0.5000 0.0000; neighbours 6 F at 2.05–2.09 Å
Fe ×1 at 0.0000 0.0000 0.5000; neighbours 6 F at 2.00–2.14 Å
Fe ×1 at 0.0000 0.5000 0.5000; neighbours 6 F at 2.02–2.13 Å
F ×2 at 0.7893 0.1184 0.7429; neighbours 1 Li at 1.87 Å, 2 Fe at 2.00–2.09 Å
F ×2 at 0.7887 0.6213 0.7464; neighbours 1 Li at 1.88 Å, 2 Fe at 2.02–2.05 Å
F ×2 at 0.7428 0.1235 0.2435; neighbours 2 Li at 1.86–1.98 Å, 2 Fe at 2.13 Å
F ×2 at 0.7810 0.6262 0.2527; neighbours 3 Fe at 2.05–2.08 Å
Volume 155.1 Å³ per formula unit, formation energy -788 kcal/mol

### MgNiRe2O8
Space group P1 (No. 1), 12 atoms in the conventional cell
Cell: a = 5.212 Å, b = 5.339 Å, c = 7.177 Å, α = 89.16 °, β = 88.28 °, γ = 61.17 °
Mg ×1 at 0.6600 0.6658 0.2150; neighbours 4 O at 1.93–1.98 Å
Re ×1 at 0.3331 0.3327 0.2670; neighbours 4 O at 1.71–1.91 Å
Re ×1 at 0.6767 0.6642 0.7327; neighbours 4 O at 1.72–1.75 Å
Ni ×1 at 0.9964 0.0047 0.0091; neighbours 6 O at 2.01–2.13 Å
O ×1 at 0.6805 0.6670 0.4894; neighbours 1 Re at 1.75 Å, 1 Mg at 1.98 Å
O ×1 at 0.3450 0.3175 0.5048; neighbours 1 Re at 1.71 Å
O ×1 at 0.9413 0.7343 0.8184; neighbours 1 Re at 1.72 Å, 1 Ni at 2.13 Å
O ×1 at 0.6465 0.0221 0.1464; neighbours 1 Re at 1.87 Å, 1 Mg at 1.93 Å, 1 Ni at 2.01 Å
O ×1 at 0.2883 0.6793 0.1649; neighbours 1 Re at 1.89 Å, 1 Mg at 1.95 Å, 1 Ni at 2.02 Å
O ×1 at 0.0156 0.3200 0.1493; neighbours 1 Re at 1.91 Å, 1 Mg at 1.93 Å, 1 Ni at 2.02 Å
O ×1 at 0.3446 0.9220 0.8231; neighbours 1 Re at 1.72 Å, 1 Ni at 2.09 Å
O ×1 at 0.7386 0.3371 0.8199; neighbours 1 Re at 1.73 Å, 1 Ni at 2.13 Å
Volume 174.9 Å³ per formula unit, formation energy -436 kcal/mol

### Ti20Sb9Se3
Space group Pm (No. 6), 32 atoms in the conventional cell
Cell: a = 6.944 Å, b = 8.221 Å, c = 10.099 Å, β = 90.33 °
Ti ×1 at 0.1671 0.0000 0.2195; neighbours 5 Sb at 2.68–2.88 Å, 10 Ti at 2.98–3.96 Å
Ti ×1 at 0.3441 0.0000 0.7075; neighbours 1 Se at 2.54 Å, 4 Sb at 2.78–2.89 Å, 1 Ti at 3.12 Å
Ti ×1 at 0.8461 0.5000 0.7927; neighbours 1 Se at 2.55 Å, 4 Sb at 2.77–2.87 Å
Ti ×1 at 0.6591 0.5000 0.2933; neighbours 1 Se at 2.51 Å, 4 Sb at 2.77–2.87 Å
Ti ×1 at 0.6753 0.0000 0.2742; neighbours 1 Se at 2.58 Å, 5 Sb at 2.78–3.05 Å, 3 Ti at 3.03–3.57 Å
Ti ×1 at 0.8098 0.0000 0.7567; neighbours 5 Sb at 2.75–2.81 Å, 1 Se at 2.81 Å, 2 Ti at 2.86–3.16 Å
Ti ×1 at 0.3333 0.5000 0.7153; neighbours 2 Se at 2.50–3.26 Å, 4 Sb at 2.76–2.83 Å
Ti ×1 at 0.1771 0.5000 0.2331; neighbours 2 Se at 2.56–2.93 Å, 4 Sb at 2.77–2.83 Å
Ti ×2 at 0.3108 0.8029 0.4470; neighbours 2 Se at 2.60–2.63 Å, 3 Sb at 2.88–2.94 Å, 2 Ti at 2.90–2.98 Å
Ti ×2 at 0.1973 0.2086 0.9441; neighbours 1 Se at 2.56 Å, 4 Sb at 2.74–2.89 Å, 2 Ti at 2.84–3.27 Å
Ti ×2 at 0.6908 0.3034 0.5540; neighbours 2 Se at 2.61–2.64 Å, 3 Sb at 2.87–2.94 Å
Ti ×2 at 0.8039 0.6855 0.0567; neighbours 1 Se at 2.56 Å, 4 Sb at 2.71–2.91 Å, 3 Ti at 2.86–3.96 Å
Ti ×1 at 0.9731 0.0000 0.4976; neighbours 1 Se at 2.68 Å, 4 Sb at 2.77 Å, 4 Ti at 2.86–3.12 Å
Ti ×1 at 0.5152 0.0000 0.9941; neighbours 5 Sb at 2.75–2.79 Å, 8 Ti at 2.84–3.33 Å
Ti ×1 at 0.0305 0.5000 0.5024; neighbours 1 Se at 2.67 Å, 4 Sb at 2.76 Å
Ti ×1 at 0.4639 0.5000 0.0015; neighbours 1 Se at 2.65 Å, 4 Sb at 2.76 Å, 2 Ti at 2.86 Å
Sb ×2 at 0.4340 0.2426 0.1777; neighbours 9 Ti at 2.76–2.91 Å
Sb ×2 at 0.0683 0.7575 0.6780; neighbours 9 Ti at 2.77–2.94 Å
Sb ×2 at 0.5670 0.7382 0.8222; neighbours 9 Ti at 2.76–2.91 Å
Sb ×2 at 0.9330 0.2584 0.3241; neighbours 9 Ti at 2.76–2.94 Å
Sb ×1 at 0.9101 0.0000 0.0201; neighbours 8 Ti at 2.68–3.05 Å
Se ×1 at 0.5896 0.0000 0.5226; neighbours 8 Ti at 2.54–2.81 Å
Se ×1 at 0.0825 0.5000 0.9875; neighbours 8 Ti at 2.55–3.26 Å
Se ×1 at 0.4131 0.5000 0.4743; neighbours 8 Ti at 2.50–2.93 Å
Volume 576.5 Å³ per formula unit, formation energy -529 kcal/mol